Relaxed crystal structure (computed, from a machine-learned potential, ±1.2 kcal/mol per atom)

### TmTaOs2
Space group Fm-3m (No. 225), 16 atoms in the conventional cell
Cell: a = 6.470 Å
Tm ×4 at 0.0000 0.0000 0.0000
Ta ×4 at 0.0000 0.5000 0.0000
Os ×8 at 0.7500 0.7500 0.2500
Volume 67.7 Å³ per formula unit, formation energy -29 kcal/mol
Same arrangement of atoms: YbGdRh2, CaTmRh2, ThRu2Sn, LiHoPd2

---

### Zn2OsN3
Space group Cmc2_1 (No. 36), 24 atoms in the conventional cell
Cell: a = 9.789 Å, b = 5.674 Å, c = 5.290 Å
Zn ×8 at 0.6662 0.1679 0.9703; neighbours 4 N at 2.02–2.11 Å
Os ×4 at 0.5000 0.3167 0.4654; neighbours 4 N at 1.87–1.95 Å
N ×8 at 0.6605 0.1719 0.3543; neighbours 1 Os at 1.87 Å, 3 Zn at 2.02 Å
N ×4 at 0.5000 0.3637 0.8299; neighbours 2 Os at 1.95 Å, 2 Zn at 2.11 Å
Volume 73.5 Å³ per formula unit, formation energy 48 kcal/mol

---

Isostructural E2OsZn, E = Dy, Ho, Er and Tm, Fm-3m (No. 225)

| compound | a (Å) | E–Os distance (Å) | formation energy from the elements (kcal/mol) |
| --- | --- | --- | --- |
| Dy2OsZn | 6.880 | 2.98 | −26 |
| Ho2OsZn | 6.852 | 2.97 | −28 |
| Er2OsZn | 6.827 | 2.96 | −29 |
| Tm2OsZn | 6.800 | 2.94 | −29 |

---

Relaxed crystal structures (±0.07 eV/atom)

### Zr6Os7Ga16
Space group Fm-3m (No. 225), 116 atoms in the conventional cell
Cell: a = 12.323 Å
Zr ×24 at 0.5000 0.0000 0.7165; neighbours 8 Ga at 2.82–2.92 Å, 5 Os at 3.11–3.49 Å, 4 Zr at 3.77 Å
Ga ×32 at 0.1230 0.6230 0.8770; neighbours 4 Os at 2.63–2.68 Å, 6 Ga at 2.78–3.03 Å, 3 Zr at 2.92 Å
Ga ×32 at 0.3436 0.8436 0.6564; neighbours 3 Os at 2.53 Å, 3 Ga at 2.78 Å, 3 Zr at 2.82 Å
Os ×4 at 0.0000 0.5000 0.0000; neighbours 8 Ga at 2.63 Å, 6 Zr at 3.49 Å
Os ×24 at 0.2500 0.2500 0.5000; neighbours 8 Ga at 2.53–2.68 Å, 4 Zr at 3.11 Å
Volume 467.8 Å³ per formula unit, formation energy -0.404 eV/atom

### SrMg2
Space group Cmcm (No. 63), 12 atoms in the conventional cell
Cell: a = 12.389 Å, b = 5.538 Å, c = 5.540 Å
Sr ×4 at 0.5000 0.7487 0.2500; neighbours 10 Mg at 3.63–3.83 Å, 4 Sr at 3.91–3.93 Å
Mg ×8 at 0.6907 0.2464 0.2500; neighbours 4 Mg at 3.13 Å, 5 Sr at 3.63–3.83 Å
Volume 95.0 Å³ per formula unit, formation energy -0.024 eV/atom

### NdZn2Cd
Space group Fm-3m (No. 225), 16 atoms in the conventional cell
Cell: a = 6.847 Å
Nd ×4 at 0.0000 0.0000 0.0000; neighbours 8 Zn at 2.96 Å, 6 Cd at 3.42 Å, 12 Nd at 4.84 Å
Zn ×8 at 0.7500 0.7500 0.2500; neighbours 4 Nd at 2.96 Å, 4 Cd at 2.96 Å
Cd ×4 at 0.5000 0.5000 0.5000; neighbours 8 Zn at 2.96 Å, 6 Nd at 3.42 Å
Volume 80.2 Å³ per formula unit, formation energy -0.359 eV/atom

### ThPtSi
Space group I4_1md (No. 109), 12 atoms in the conventional cell
Cell: a = 4.150 Å, c = 14.512 Å
Th ×4 at 0.5000 0.5000 0.0806; neighbours 6 Pt at 3.16–3.19 Å, 6 Si at 3.16–3.21 Å, 8 Th at 4.15–4.18 Å
Si ×4 at 0.5000 0.5000 0.4997; neighbours 3 Pt at 2.40–2.42 Å, 6 Th at 3.16–3.21 Å
Pt ×4 at 0.0000 0.0000 0.1667; neighbours 3 Si at 2.40–2.42 Å, 6 Th at 3.16–3.19 Å
Volume 62.5 Å³ per formula unit, formation energy -1.197 eV/atom

---

ZrOsP polymorphs (±1.9 kJ/mol)

a) Pnma, 45.5 Å³ per formula unit, energy above the lowest 0.0 kJ/mol; a = 6.419 Å, b = 3.882 Å, c = 7.296 Å
   Zr (0.021, 0.250, 0.822): 5 P at 2.74 Å, 6 Os at 2.92–2.99 Å, 6 Zr at 3.25–3.88 Å
   P (0.776, 0.250, 0.376): 4 Os at 2.41–2.46 Å, 5 Zr at 2.74 Å
   Os (0.152, 0.250, 0.439): 4 P at 2.41–2.46 Å, 2 Os at 2.89 Å, 6 Zr at 2.92–2.99 Å

b) P-62m, 45.4 Å³ per formula unit, energy above the lowest 3.6 kJ/mol; a = 6.413 Å, c = 3.821 Å
   Zr (0.000, 0.416, 0.500): 5 P at 2.67–2.71 Å, 6 Os at 2.89–3.01 Å, 6 Zr at 3.34–3.82 Å
   P (0.333, 0.667, 0.000): 3 Os at 2.46 Å, 6 Zr at 2.71 Å
   P (0.000, 0.000, 0.500): 6 Os at 2.48 Å, 3 Zr at 2.67 Å
   Os (0.000, 0.754, 0.000): 4 P at 2.46 Å, 2 Os at 2.74 Å, 6 Zr at 2.89–3.01 Å

---

Relaxed crystal structures (±0.05 eV/atom)

Zr11Os4
Space group Fm-3m (No. 225), 120 atoms in the conventional cell
Cell: a = 13.410 Å
Zr ×24 at 0.0000 0.5000 0.2987; neighbours 5 Os at 2.70–3.42 Å, 12 Zr at 3.12–3.82 Å
Zr ×32 at 0.8829 0.3829 0.1171; neighbours 4 Os at 2.72–2.97 Å, 9 Zr at 3.08–3.30 Å
Zr ×32 at 0.1623 0.1623 0.8377; neighbours 4 Os at 2.74–3.77 Å, 12 Zr at 3.08–4.35 Å
Os ×4 at 0.0000 0.0000 0.0000; neighbours 14 Zr at 2.70–3.77 Å
Os ×4 at 0.0000 0.5000 0.0000; neighbours 8 Zr at 2.72 Å
Os ×24 at 0.7500 0.7500 0.0000; neighbours 12 Zr at 2.74–3.42 Å
Volume 301.4 Å³ per formula unit, formation energy -0.267 eV/atom

Dy2Mo3H2Se2O17
Space group P2_1/m (No. 11), 52 atoms in the conventional cell
Cell: a = 6.752 Å, b = 7.181 Å, c = 14.069 Å, β = 99.79 °
Dy ×2 at 0.6193 0.2500 0.5398; neighbours 8 O at 2.32–2.43 Å
Dy ×2 at 0.2470 0.2500 0.1238; neighbours 8 O at 2.15–2.45 Å
Mo ×4 at 0.7859 0.0043 0.1378; neighbours 6 O at 1.72–2.25 Å
Mo ×2 at 0.8655 0.7500 0.3320; neighbours 6 O at 1.74–2.33 Å
H ×4 at 0.7509 0.3565 0.3542; neighbours 1 O at 0.98 Å
Se ×2 at 0.2049 0.2500 0.3852; neighbours 3 O at 1.67–1.72 Å
Se ×2 at 0.2500 0.7500 0.1901; neighbours 3 O at 1.68–1.71 Å
O ×4 at 0.3468 0.0744 0.4458; neighbours 1 Se at 1.72 Å, 2 Dy at 2.35–2.43 Å
O ×2 at 0.2835 0.2500 0.2789; neighbours 1 Se at 1.67 Å, 1 Dy at 2.15 Å
O ×2 at 0.1942 0.7500 0.3018; neighbours 1 Se at 1.68 Å, 1 Mo at 2.33 Å, 1 Dy at 2.37 Å
O ×4 at 0.1132 0.9379 0.1419; neighbours 1 Se at 1.71 Å, 1 Mo at 2.25 Å, 1 Dy at 2.45 Å
O ×2 at 0.9037 0.2500 0.1305; neighbours 2 Mo at 1.95 Å, 1 Dy at 2.34 Å
O ×4 at 0.7601 0.9339 0.0186; neighbours 1 Mo at 1.73 Å, 1 Dy at 2.39 Å
O ×4 at 0.5452 0.0732 0.1461; neighbours 1 Mo at 1.72 Å, 1 Dy at 2.36 Å
O ×4 at 0.8782 0.9958 0.2861; neighbours 2 Mo at 1.89–2.07 Å
O ×2 at 0.7660 0.7500 0.1774; neighbours 3 Mo at 1.92–2.16 Å
O ×2 at 0.6233 0.7500 0.3595; neighbours 1 Mo at 1.74 Å, 1 Dy at 2.34 Å
O ×2 at 0.0188 0.7500 0.4447; neighbours 1 Mo at 1.74 Å, 1 Dy at 2.42 Å
O ×2 at 0.6995 0.2500 0.3857; neighbours 2 H at 0.98 Å, 1 Dy at 2.32 Å
Volume 336.1 Å³ per formula unit, formation energy -2.084 eV/atom

NaCrH8N2F6
Space group Fm-3m (No. 225), 72 atoms in the conventional cell
Cell: a = 8.448 Å
Na ×4 at 0.0000 0.0000 0.0000; neighbours 6 F at 2.32 Å
Cr ×4 at 0.0000 0.5000 0.0000; neighbours 6 F at 1.90 Å
H ×32 at 0.8195 0.3195 0.1805; neighbours 1 N at 1.02 Å
N ×8 at 0.7500 0.2500 0.2500; neighbours 4 H at 1.02 Å
F ×24 at 0.0000 0.2750 0.0000; neighbours 1 Cr at 1.90 Å, 1 Na at 2.32 Å
Volume 150.8 Å³ per formula unit, formation energy -1.643 eV/atom

K2S2O5
Space group P2_1/m (No. 11), 18 atoms in the conventional cell
Cell: a = 6.883 Å, b = 6.111 Å, c = 7.445 Å, β = 102.94 °
K ×2 at 0.8606 0.2500 0.3291; neighbours 7 O at 2.67–2.88 Å
K ×2 at 0.2872 0.2500 0.0682; neighbours 9 O at 2.77–3.19 Å
S ×2 at 0.4693 0.2500 0.6731; neighbours 2 O at 1.49 Å, 1 S at 2.20 Å
S ×2 at 0.7971 0.2500 0.7596; neighbours 3 O at 1.46 Å, 1 S at 2.20 Å
O ×2 at 0.8517 0.2500 0.9613; neighbours 1 S at 1.46 Å, 4 K at 2.73–3.19 Å
O ×4 at 0.1391 0.5508 0.3205; neighbours 1 S at 1.47 Å, 3 K at 2.67–2.97 Å
O ×4 at 0.5751 0.5499 0.2282; neighbours 1 S at 1.49 Å, 3 K at 2.67–2.86 Å
Volume 152.6 Å³ per formula unit, formation energy -1.765 eV/atom

---

Relaxed crystal structures (±0.07 eV/atom)

SrRu2P2
Space group I4/mmm (No. 139), 10 atoms in the conventional cell
Cell: a = 4.026 Å, c = 11.017 Å
Sr ×2 at 0.0000 0.0000 0.0000; neighbours 8 P at 3.27 Å, 8 Ru at 3.41 Å, 4 Sr at 4.03 Å
P ×4 at 0.0000 0.0000 0.6463; neighbours 4 Ru at 2.31 Å, 4 Sr at 3.27 Å
Ru ×4 at 0.0000 0.5000 0.7500; neighbours 4 P at 2.31 Å, 4 Ru at 2.85 Å, 4 Sr at 3.41 Å
Volume 89.3 Å³ per formula unit, formation energy -0.914 eV/atom

Tb5Ru19P12
Space group P-62m (No. 189), 36 atoms in the conventional cell
Cell: a = 12.440 Å, c = 3.938 Å
Tb ×3 at 0.0000 0.1844 0.5000; neighbours 10 Ru at 3.02–3.32 Å, 8 P at 3.02–3.74 Å, 4 Tb at 3.94–3.97 Å
Tb ×2 at 0.6667 0.3333 0.0000; neighbours 6 P at 2.95 Å, 12 Ru at 3.11–3.66 Å, 2 Tb at 3.94 Å
P ×3 at 0.0000 0.8156 0.0000; neighbours 5 Ru at 2.29–2.35 Å, 4 Tb at 3.02 Å
P ×6 at 0.6930 0.1710 0.5000; neighbours 7 Ru at 2.28–2.77 Å, 3 Tb at 2.95–3.74 Å
P ×3 at 0.0000 0.3725 0.0000; neighbours 7 Ru at 2.27–2.49 Å, 2 Tb at 3.06 Å
Ru ×3 at 0.0000 0.5553 0.0000; neighbours 5 P at 2.27–2.77 Å, 8 Ru at 2.80–2.86 Å, 2 Tb at 3.66 Å
Ru ×3 at 0.0000 0.7164 0.5000; neighbours 4 P at 2.29–2.32 Å, 6 Ru at 2.80 Å, 2 Tb at 3.10 Å
Ru ×6 at 0.8065 0.1844 0.0000; neighbours 4 P at 2.35–2.38 Å, 5 Ru at 2.79–2.80 Å, 3 Tb at 3.11 Å
Ru ×6 at 0.8746 0.3657 0.5000; neighbours 4 P at 2.28–2.49 Å, 5 Ru at 2.70–2.86 Å, 3 Tb at 3.11–3.32 Å
Ru ×1 at 0.0000 0.0000 0.0000; neighbours 3 P at 2.29 Å, 6 Tb at 3.02 Å
Volume 527.7 Å³ per formula unit, formation energy -0.868 eV/atom
Same arrangement of atoms: Nd5Ru19P12, Ce5Cu19P12, Ho5Co19P12, Pr5Ru19P12

ThRu4P12
Space group Im-3 (No. 204), 34 atoms in the conventional cell
Cell: a = 8.025 Å
Th ×2 at 0.5000 0.5000 0.5000; neighbours 12 P at 3.08 Å, 8 Ru at 3.47 Å
P ×24 at 0.3560 0.1438 0.5000; neighbours 2 P at 2.31 Å, 2 Ru at 2.34 Å, 1 Th at 3.08 Å
Ru ×8 at 0.2500 0.2500 0.7500; neighbours 6 P at 2.34 Å, 2 Th at 3.47 Å
Volume 258.4 Å³ per formula unit, formation energy -0.746 eV/atom
Same arrangement of atoms: CeOs4As12, UPt4Ge12, LaPt4Ge12, SmPt4Ge12

YRu2P2
Space group I4/mmm (No. 139), 10 atoms in the conventional cell
Cell: a = 4.017 Å, c = 9.478 Å
Y ×2 at 0.0000 0.0000 0.0000; neighbours 10 P at 3.07–3.56 Å, 8 Ru at 3.11 Å, 4 Y at 4.02 Å
P ×4 at 0.5000 0.5000 0.8757; neighbours 4 Ru at 2.34 Å, 1 P at 2.36 Å, 5 Y at 3.07–3.56 Å
Ru ×4 at 0.0000 0.5000 0.7500; neighbours 4 P at 2.34 Å, 4 Ru at 2.84 Å, 4 Y at 3.11 Å
Volume 76.5 Å³ per formula unit, formation energy -1.080 eV/atom
Same arrangement of atoms: YRu2Ge2, URh2Ge2, HoRu2P2, YbOs2Si2

ZrRuP
Space group Pnma (No. 62), 12 atoms in the conventional cell
Cell: a = 6.402 Å, b = 3.856 Å, c = 7.304 Å
Zr ×4 at 0.5221 0.7500 0.8188; neighbours 5 P at 2.74 Å, 6 Ru at 2.89–2.98 Å, 6 Zr at 3.29–3.86 Å
P ×4 at 0.7255 0.2500 0.6217; neighbours 4 Ru at 2.39–2.45 Å, 5 Zr at 2.74 Å
Ru ×4 at 0.3486 0.2500 0.5606; neighbours 4 P at 2.39–2.45 Å, 2 Ru at 2.87 Å, 6 Zr at 2.89–2.98 Å
Volume 45.1 Å³ per formula unit, formation energy -1.208 eV/atom

ZrRuP
Space group P-62m (No. 189), 9 atoms in the conventional cell
Cell: a = 6.426 Å, c = 3.771 Å
Zr ×3 at 0.4155 0.4155 0.5000; neighbours 5 P at 2.67–2.70 Å, 6 Ru at 2.88–2.99 Å, 6 Zr at 3.35–3.77 Å
P ×2 at 0.6667 0.3333 0.0000; neighbours 3 Ru at 2.48 Å, 6 Zr at 2.70 Å
P ×1 at 0.0000 0.0000 0.5000; neighbours 6 Ru at 2.46 Å, 3 Zr at 2.67 Å
Ru ×3 at 0.7550 0.7550 0.0000; neighbours 4 P at 2.46–2.48 Å, 2 Ru at 2.73 Å, 6 Zr at 2.88–2.99 Å
Volume 45.0 Å³ per formula unit, formation energy -1.194 eV/atom
Same arrangement of atoms: ErMnGa, MgGdPt, MgSmPt, ScRhGe

P2S3
Space group P2_1/c (No. 14), 40 atoms in the conventional cell
Cell: a = 6.916 Å, b = 11.935 Å, c = 11.392 Å, β = 103.60 °
P ×4 at 0.2828 0.0819 0.1609; neighbours 4 S at 1.93–2.10 Å
P ×4 at 0.2683 0.0623 0.4465; neighbours 2 S at 2.12 Å, 1 P at 2.30 Å
P ×4 at 0.2339 0.8887 0.3556; neighbours 2 S at 2.11 Å, 1 P at 2.30 Å
P ×4 at 0.8280 0.0456 0.2428; neighbours 3 S at 2.10–2.14 Å
S ×4 at 0.9762 0.1068 0.1101; neighbours 2 P at 2.08–2.14 Å
S ×4 at 0.4046 0.1550 0.3295; neighbours 2 P at 2.10–2.12 Å
S ×4 at 0.3503 0.9128 0.2007; neighbours 2 P at 2.10–2.12 Å
S ×4 at 0.3906 0.1428 0.0332; neighbours 1 P at 1.93 Å
S ×4 at 0.9719 0.1245 0.4051; neighbours 2 P at 2.10–2.13 Å
S ×4 at 0.9240 0.8803 0.2824; neighbours 2 P at 2.10 Å
Volume 114.2 Å³ per formula unit, formation energy -0.211 eV/atom

PS
Space group C2/c (No. 15), 32 atoms in the conventional cell
Cell: a = 9.657 Å, b = 9.059 Å, c = 8.512 Å, β = 103.23 °
P ×8 at 0.4978 0.7026 0.0613; neighbours 2 S at 2.11 Å, 1 P at 2.35 Å
P ×8 at 0.6522 0.8857 0.3752; neighbours 2 S at 2.11 Å, 1 P at 2.35 Å
S ×4 at 0.5000 0.0382 0.2500; neighbours 2 P at 2.12 Å
S ×4 at 0.5000 0.5507 0.2500; neighbours 2 P at 2.11 Å
S ×8 at 0.6990 0.7947 0.1655; neighbours 2 P at 2.11 Å
Volume 45.3 Å³ per formula unit, formation energy -0.177 eV/atom

---

Isostructural Z3P, Z = Ti, Zr and Hf, P4_2/n (No. 86) (±1.2 kcal/mol per atom)

compound  a (Å)   c (Å)  volume per formula unit (Å³)  energy of formation (kcal/mol)
Ti3P      9.937   4.969  61.3                          -82
Zr3P      10.775  5.332  77.4                          -88
Hf3P      10.652  5.278  74.9                          -82